## QFe6Ga6, Q = Pr, Gd, Tb and Ho, space group Fmmm (No. 69) (calculated, ±0.05 eV per atom)

compound	a (Å)	b (Å)	c (Å)	Q–Ga distance (Å)	formation energy from the elements (eV per formula unit)
PrFe6Ga6	5.223	12.042	12.336	3.05	−2.41
GdFe6Ga6	5.205	12.011	12.222	3.02	−2.51
TbFe6Ga6	5.193	12.003	12.204	3.01	−2.53
HoFe6Ga6	5.186	11.995	12.169	3.00	−2.52

## Crystal structures (±5 kJ/mol per atom)

La3GaGe5O16
Space group P-1 (No. 2), 50 atoms in the conventional cell
Cell: a = 4.812 Å, b = 8.076 Å, c = 15.644 Å, α = 90.71 °, β = 93.79 °, γ = 90.03 °
La ×2 at 0.0249 0.1324 0.2494; neighbours 9 O at 2.45–3.09 Å
La ×2 at 0.0309 0.7380 0.4540; neighbours 9 O at 2.46–2.96 Å
La ×2 at 0.0245 0.7399 0.0355; neighbours 9 O at 2.39–2.78 Å
Ga ×2 at 0.5072 0.1942 0.7426; neighbours 4 O at 1.82–1.88 Å
Ge ×2 at 0.5211 0.9440 0.9113; neighbours 5 O at 1.75–2.02 Å
Ge ×2 at 0.0104 0.5666 0.2432; neighbours 6 O at 1.84–1.95 Å
Ge ×2 at 0.4853 0.9447 0.5857; neighbours 5 O at 1.74–1.95 Å, 1 Ge at 2.85 Å
Ge ×2 at 0.4798 0.4382 0.1249; neighbours 4 O at 1.72–1.78 Å
Ge ×2 at 0.5530 0.4326 0.3609; neighbours 4 O at 1.72–1.78 Å
O ×2 at 0.1292 0.9206 0.5956; neighbours 1 Ge at 1.74 Å, 3 La at 2.62–2.96 Å
O ×2 at 0.2087 0.7208 0.1870; neighbours 1 Ga at 1.83 Å, 1 Ge at 1.84 Å, 1 La at 2.48 Å
O ×2 at 0.6898 0.0702 0.6609; neighbours 1 Ge at 1.79 Å, 1 Ga at 1.88 Å, 2 La at 2.52–2.80 Å
O ×2 at 0.1878 0.2824 0.6940; neighbours 1 Ga at 1.82 Å, 1 Ge at 1.86 Å, 1 La at 2.48 Å
O ×2 at 0.2415 0.5230 0.5471; neighbours 1 Ge at 1.72 Å, 2 La at 2.46–2.48 Å
O ×2 at 0.1163 0.0624 0.0939; neighbours 1 Ge at 1.75 Å, 3 La at 2.56–2.77 Å
O ×2 at 0.7460 0.5225 0.9625; neighbours 1 Ge at 1.72 Å, 2 La at 2.39–2.44 Å
O ×2 at 0.7465 0.5830 0.1475; neighbours 2 Ge at 1.75–1.90 Å, 1 La at 2.61 Å
O ×2 at 0.6660 0.2509 0.1079; neighbours 2 Ge at 1.78–1.82 Å, 2 La at 2.78–2.89 Å
O ×2 at 0.5552 0.8555 0.4826; neighbours 2 Ge at 1.81–1.95 Å, 2 La at 2.54–2.70 Å
O ×2 at 0.7135 0.4200 0.6600; neighbours 2 Ge at 1.77–1.95 Å, 1 La at 2.56 Å
O ×2 at 0.5491 0.8665 0.0341; neighbours 2 Ge at 1.79–2.02 Å, 2 La at 2.50–2.72 Å
O ×2 at 0.7965 0.3941 0.2823; neighbours 2 Ge at 1.78–1.86 Å, 1 La at 2.45 Å
O ×2 at 0.5902 0.9961 0.1978; neighbours 1 Ge at 1.83 Å, 1 Ga at 1.88 Å, 2 La at 2.45–3.09 Å
O ×2 at 0.7609 0.6069 0.7974; neighbours 2 Ge at 1.77–1.91 Å, 1 La at 2.48 Å
O ×2 at 0.3747 0.2428 0.3602; neighbours 2 Ge at 1.76–1.85 Å, 1 La at 2.49 Å
Volume 303.2 Å³ per formula unit, formation energy -6415 kJ/mol

Mg14FeSi
Space group P-6m2 (No. 187), 16 atoms in the conventional cell
Cell: a = 6.217 Å, c = 9.918 Å
Mg ×3 at 0.0002 0.5001 0.0000; neighbours 10 Mg at 3.06–3.11 Å, 2 Fe at 3.11 Å
Mg ×3 at 0.9982 0.4991 0.5000; neighbours 10 Mg at 3.06–3.12 Å, 2 Si at 3.11 Å
Mg ×6 at 0.1611 0.8389 0.2487; neighbours 10 Mg at 3.00–3.21 Å, 1 Fe at 3.02 Å, 1 Si at 3.04 Å
Mg ×2 at 0.6667 0.3333 0.2499; neighbours 12 Mg at 3.06–3.11 Å
Fe ×1 at 0.0000 0.0000 0.0000; neighbours 12 Mg at 3.02–3.11 Å
Si ×1 at 0.0000 0.0000 0.5000; neighbours 12 Mg at 3.04–3.11 Å
Volume 332.0 Å³ per formula unit, formation energy 136 kJ/mol
Same arrangement of atoms: RbMg14Mn, NaMg14Mn, Mg14NbCo, Mg14CeY

C14H38ClSbSi4
Space group P2_1/c (No. 14), 232 atoms in the conventional cell
Cell: a = 11.782 Å, b = 12.193 Å, c = 17.229 Å, β = 111.05 °
Si ×4 at 0.3750 0.2531 0.0430; neighbours 4 C at 1.87–1.89 Å
Si ×4 at 0.4733 0.1319 0.2188; neighbours 4 C at 1.87–1.89 Å
Si ×4 at 0.0780 0.3648 0.1918; neighbours 4 C at 1.87–1.89 Å
Si ×4 at 0.8963 0.2374 0.0351; neighbours 4 C at 1.87–1.89 Å
Sb ×4 at 0.1717 0.1372 0.1045; neighbours 2 C at 2.16 Å, 1 Cl at 2.40 Å
H ×4 at 0.3395 0.2922 0.1716; neighbours 1 C at 1.09 Å
H ×4 at 0.4371 0.1527 0.9407; neighbours 1 C at 1.09 Å
H ×4 at 0.3556 0.0660 0.9836; neighbours 1 C at 1.09 Å
H ×4 at 0.5098 0.0951 0.0404; neighbours 1 C at 1.09 Å
H ×4 at 0.5786 0.3431 0.1077; neighbours 1 C at 1.09 Å
H ×4 at 0.4584 0.4369 0.0916; neighbours 1 C at 1.09 Å
H ×4 at 0.4974 0.3938 0.0069; neighbours 1 C at 1.09 Å
H ×4 at 0.2498 0.3278 0.9058; neighbours 1 C at 1.09 Å
H ×4 at 0.1997 0.3797 0.9831; neighbours 1 C at 1.09 Å
H ×4 at 0.1571 0.2465 0.9425; neighbours 1 C at 1.09 Å
H ×4 at 0.4010 0.1341 0.3388; neighbours 1 C at 1.09 Å
H ×4 at 0.4974 0.2471 0.3418; neighbours 1 C at 1.09 Å
H ×4 at 0.5601 0.1155 0.3707; neighbours 1 C at 1.09 Å
H ×4 at 0.6486 0.2550 0.2356; neighbours 1 C at 1.09 Å
H ×4 at 0.6400 0.1546 0.1597; neighbours 1 C at 1.09 Å
H ×4 at 0.6963 0.1199 0.2660; neighbours 1 C at 1.09 Å
H ×4 at 0.5136 0.9329 0.2413; neighbours 1 C at 1.09 Å
H ×4 at 0.4471 0.9612 0.1340; neighbours 1 C at 1.09 Å
H ×4 at 0.3565 0.9573 0.1968; neighbours 1 C at 1.09 Å
H ×4 at 0.0854 0.3325 0.0548; neighbours 1 C at 1.10 Å
H ×4 at 0.2338 0.4192 0.3227; neighbours 1 C at 1.09 Å
H ×4 at 0.2979 0.4154 0.2452; neighbours 1 C at 1.09 Å
H ×4 at 0.2753 0.2918 0.2919; neighbours 1 C at 1.09 Å
H ×4 at 0.9910 0.3727 0.3009; neighbours 1 C at 1.09 Å
H ×4 at 0.0102 0.2349 0.2762; neighbours 1 C at 1.09 Å
H ×4 at 0.8839 0.3123 0.2125; neighbours 1 C at 1.09 Å
H ×4 at 0.9430 0.5198 0.1163; neighbours 1 C at 1.09 Å
H ×4 at 0.0928 0.5347 0.1176; neighbours 1 C at 1.09 Å
H ×4 at 0.0594 0.5646 0.2074; neighbours 1 C at 1.09 Å
H ×4 at 0.7898 0.1761 0.8903; neighbours 1 C at 1.09 Å
H ×4 at 0.9391 0.1246 0.9280; neighbours 1 C at 1.09 Å
H ×4 at 0.9124 0.2628 0.8960; neighbours 1 C at 1.09 Å
H ×4 at 0.8055 0.4205 0.9887; neighbours 1 C at 1.09 Å
H ×4 at 0.7885 0.3861 0.0835; neighbours 1 C at 1.09 Å
H ×4 at 0.6950 0.3237 0.9902; neighbours 1 C at 1.09 Å
H ×4 at 0.7542 0.0980 0.0491; neighbours 1 C at 1.09 Å
H ×4 at 0.8575 0.1343 0.1489; neighbours 1 C at 1.09 Å
H ×4 at 0.9032 0.0446 0.0851; neighbours 1 C at 1.09 Å
C ×4 at 0.3482 0.2152 0.1415; neighbours 1 H at 1.09 Å, 2 Si at 1.89 Å, 1 Sb at 2.16 Å
C ×4 at 0.4248 0.1303 0.9986; neighbours 3 H at 1.09 Å, 1 Si at 1.87 Å
C ×4 at 0.4887 0.3666 0.0649; neighbours 3 H at 1.09 Å, 1 Si at 1.87 Å
C ×4 at 0.2318 0.3057 0.9618; neighbours 3 H at 1.09 Å, 1 Si at 1.88 Å
C ×4 at 0.4824 0.1598 0.3276; neighbours 3 H at 1.09 Å, 1 Si at 1.87 Å
C ×4 at 0.6280 0.1689 0.2187; neighbours 3 H at 1.09 Å, 1 Si at 1.88 Å
C ×4 at 0.4446 0.9821 0.1950; neighbours 3 H at 1.09 Å, 1 Si at 1.88 Å
C ×4 at 0.0582 0.2790 0.0965; neighbours 1 H at 1.10 Å, 2 Si at 1.89 Å, 1 Sb at 2.16 Å
C ×4 at 0.2367 0.3720 0.2694; neighbours 3 H at 1.09 Å, 1 Si at 1.87 Å
C ×4 at 0.9807 0.3160 0.2497; neighbours 3 H at 1.09 Å, 1 Si at 1.87 Å
C ×4 at 0.0386 0.5090 0.1543; neighbours 3 H at 1.09 Å, 1 Si at 1.87 Å
C ×4 at 0.8839 0.1967 0.9277; neighbours 3 H at 1.09 Å, 1 Si at 1.87 Å
C ×4 at 0.7871 0.3531 0.0243; neighbours 3 H at 1.09 Å, 1 Si at 1.87 Å
C ×4 at 0.8493 0.1177 0.0849; neighbours 3 H at 1.09 Å, 1 Si at 1.87 Å
Cl ×4 at 0.1705 0.0754 0.2364; neighbours 1 Sb at 2.40 Å
Volume 577.5 Å³ per formula unit, formation energy -1255 kJ/mol

AgIn5Se8
Space group C2 (No. 5), 28 atoms in the conventional cell
Cell: a = 8.193 Å, b = 11.490 Å, c = 8.207 Å, β = 90.39 °
In ×2 at 0.5000 0.5120 0.5000; neighbours 4 Se at 2.54–2.63 Å
In ×2 at 0.5000 0.9874 0.0000; neighbours 4 Se at 2.54–2.65 Å
In ×2 at 0.5000 0.9969 0.5000; neighbours 4 Se at 2.59 Å
In ×4 at 0.7369 0.7486 0.2421; neighbours 4 Se at 2.54–2.65 Å
Ag ×2 at 0.5000 0.5049 0.0000; neighbours 4 Se at 2.62 Å
Se ×4 at 0.2472 0.8603 0.0256; neighbours 2 In at 2.54 Å, 1 Ag at 2.63 Å
Se ×4 at 0.7559 0.8647 0.5202; neighbours 3 In at 2.59–2.65 Å
Se ×4 at 0.5344 0.6419 0.7476; neighbours 2 In at 2.54 Å, 1 Ag at 2.62 Å
Se ×4 at 0.5163 0.1339 0.2482; neighbours 3 In at 2.60–2.65 Å
Volume 386.3 Å³ per formula unit, formation energy -846 kJ/mol

SrHoMn2O6
Space group Pmn2_1 (No. 31), 20 atoms in the conventional cell
Cell: a = 7.543 Å, b = 5.444 Å, c = 5.345 Å
Sr ×2 at 0.5000 0.7764 0.5037; neighbours 12 O at 2.43–3.06 Å
Ho ×2 at 0.5000 0.3061 0.9858; neighbours 10 O at 2.28–3.19 Å
Mn ×4 at 0.2494 0.7554 0.9996; neighbours 6 O at 1.92–1.96 Å
O ×4 at 0.2172 0.4781 0.2271; neighbours 2 Mn at 1.95 Å, 2 Ho at 2.44–2.66 Å, 2 Sr at 2.46–3.06 Å
O ×4 at 0.7960 0.9531 0.2989; neighbours 2 Mn at 1.95 Å, 1 Ho at 2.31 Å, 2 Sr at 2.65–2.67 Å
O ×2 at 0.5000 0.7239 0.0529; neighbours 2 Mn at 1.92 Å, 2 Ho at 2.30–3.19 Å, 2 Sr at 2.43–2.95 Å
O ×2 at 0.5000 0.2388 0.4063; neighbours 2 Mn at 1.95 Å, 2 Ho at 2.28–3.12 Å, 2 Sr at 2.57–2.97 Å
Volume 109.7 Å³ per formula unit, formation energy -2685 kJ/mol

MnC5BrO5
Space group Pnma (No. 62), 48 atoms in the conventional cell
Cell: a = 11.471 Å, b = 11.184 Å, c = 5.955 Å
Mn ×4 at 0.6206 0.7500 0.0539; neighbours 5 C at 1.81–1.88 Å, 1 Br at 2.50 Å
C ×8 at 0.2809 0.1313 0.0655; neighbours 1 O at 1.13 Å, 1 Mn at 1.88 Å
C ×8 at 0.9684 0.3710 0.6897; neighbours 1 O at 1.13 Å, 1 Mn at 1.88 Å
C ×4 at 0.0279 0.7500 0.6925; neighbours 1 O at 1.14 Å, 1 Mn at 1.81 Å
Br ×4 at 0.2490 0.7500 0.1063; neighbours 1 Mn at 2.50 Å
O ×8 at 0.7214 0.4408 0.3657; neighbours 1 C at 1.13 Å
O ×4 at 0.9681 0.7500 0.8462; neighbours 1 C at 1.14 Å
O ×8 at 0.9803 0.9476 0.2340; neighbours 1 C at 1.13 Å
Volume 191.0 Å³ per formula unit, formation energy -976 kJ/mol

## Polymorphs of GaGeS4 (±4 kJ/mol)

1) Cc, 194.4 Å³ per formula unit, energy above the lowest 14.1 kJ/mol
   Ga: 4 S at 2.19–2.44 Å
   Ge: 4 S at 2.18–2.35 Å
   S: 0 to 2 Ga at 2.19–2.44 Å, 0 to 2 Ge at 2.18–2.35 Å, 0 to 1 S at 2.13 Å

2) Cc, 162.4 Å³ per formula unit, energy above the lowest 0.0 kJ/mol
   Ga: 4 S at 2.19–2.45 Å
   Ge: 4 S at 2.16–2.39 Å
   S: 0 to 2 Ge at 2.16–2.39 Å, 0 to 2 Ga at 2.19–2.45 Å, 0 to 1 S at 2.10 Å

3) P1, 164.1 Å³ per formula unit, energy above the lowest 2.1 kJ/mol
   Ga: 4 S at 2.21–2.56 Å
   Ge: 4 S at 2.18–2.29 Å
   S: 0 to 2 Ga at 2.21–2.56 Å, 0 to 2 Ge at 2.18–2.29 Å, 0 to 1 S at 2.09 Å

## Polymorphs of Na3GaSiGeP2O12 (±7 meV/atom)

A) Cc, 226.9 Å³ per formula unit, relative energy 4 meV/atom
   Na: 6 to 8 O at 2.24–3.04 Å
   Ga: 6 O at 1.81–2.20 Å
   Si: 4 O at 1.58–1.67 Å
   Ge: 6 O at 1.82–2.01 Å
   P: 4 O at 1.51–1.56 Å
   O: 0 to 1 Si at 1.58–1.67 Å, 0 to 1 Ga at 1.81–2.20 Å, 1 to 3 Na at 2.24–3.04 Å, 0 to 1 P at 1.51–1.56 Å, 0 to 1 Ge at 1.82–2.01 Å
B) Cc, 224.9 Å³ per formula unit, relative energy 0 meV/atom
   Na: 6 to 8 O at 2.26–3.00 Å
   Ga: 6 O at 1.85–2.16 Å
   Si: 4 O at 1.58–1.67 Å
   Ge: 6 O at 1.80–2.05 Å
   P: 4 O at 1.49–1.56 Å
   O: 0 to 1 P at 1.49–1.56 Å, 0 to 1 Ga at 1.85–2.16 Å, 0 to 3 Na at 2.26–3.00 Å, 0 to 1 Si at 1.58–1.67 Å, 0 to 1 Ge at 1.80–2.05 Å

## Polymorphs of NaGaGeO4 (±5 kJ/mol)

1) P2_1/c, 94.8 Å³ per formula unit, relative energy 0.4 kJ/mol
   Na: 4 to 6 O at 2.28–2.92 Å
   Ga: 4 O at 1.82–1.84 Å
   Ge: 4 O at 1.74 Å
   O: 1 Ge at 1.74 Å, 1 Ga at 1.82–1.84 Å, 1 to 2 Na at 2.28–2.92 Å

2) P2_1/c, 94.5 Å³ per formula unit, relative energy 0.0 kJ/mol
   Na: 5 to 6 O at 2.29–3.05 Å
   Ga: 4 O at 1.83 Å
   Ge: 4 O at 1.74 Å
   O: 1 Ge at 1.74 Å, 1 Ga at 1.83 Å, 1 to 2 Na at 2.29–3.05 Å

## Crystal structure (±3 kJ/mol per atom)

### Ga2SiGe2S5O24
Space group P1 (No. 1), 102 atoms in the conventional cell
Cell: a = 8.028 Å, b = 8.036 Å, c = 21.532 Å, α = 89.43 °, β = 89.20 °, γ = 60.32 °
Ga: neighbours 6 O at 1.77–2.01 Å
Si: neighbours 4 O at 1.59–1.63 Å
Ge: neighbours 6 O at 1.71–2.18 Å
S: neighbours 4 O at 1.44–1.50 Å
O: neighbours 0 to 1 S at 1.44–1.50 Å, 0 to 1 Ga at 1.77–2.01 Å, 0 to 1 Ge at 1.71–2.18 Å, 0 to 1 Si at 1.59–1.63 Å
Volume 402.3 Å³ per formula unit, formation energy -5822 kJ/mol